# Mg6YBiO8 polymorphs (calculated, ±2 kcal/mol)

a) Cm, 200.8 Å³ per formula unit, energy above the lowest 0.0 kcal/mol; a = 5.963 Å, b = 5.992 Å, c = 11.258 Å, β = 93.0 °
   Y: 5 O at 2.09–2.27 Å
   Mg: 5 to 6 O at 2.00–2.26 Å
   Bi: 2 O at 2.28 Å
   O: 1 to 6 Mg at 2.00–2.26 Å, 0 to 2 Y at 2.09–2.27 Å, 0 to 1 Bi at 2.28 Å

b) P1, 211.7 Å³ per formula unit, energy above the lowest 22.8 kcal/mol; a = 3.985 Å, b = 4.141 Å, c = 12.923 Å, α = 92.1 °, β = 96.6 °, γ = 90.1 °
   Y: 5 O at 2.16–2.20 Å
   Mg: 4 to 5 O at 1.94–2.26 Å
   Bi: 2 O at 2.19–2.22 Å
   O: 2 to 5 Mg at 1.94–2.26 Å, 0 to 2 Y at 2.16–2.20 Å, 0 to 1 Bi at 2.19–2.22 Å

# Mg6YCd polymorphs (±7 meV/atom)

a) Amm2, 188.6 Å³ per formula unit, relative energy 0 meV/atom; a = 5.060 Å, b = 6.332 Å, c = 11.773 Å
   Y (0.000, 0.000, 0.180): 10 Mg at 3.16–3.38 Å, 2 Cd at 3.18 Å
   Mg (0.000, 0.251, 0.426): 8 Mg at 3.10–3.26 Å, 1 Cd at 3.13 Å, 2 Y at 3.30–3.38 Å
   Mg (0.500, 0.752, 0.078): 8 Mg at 3.10–3.48 Å, 2 Cd at 3.12 Å, 2 Y at 3.21 Å
   Mg (0.500, 0.000, 0.341): 10 Mg at 3.15–3.47 Å, 2 Y at 3.16 Å
   Mg (0.500, 0.500, 0.314): 2 Cd at 3.15 Å, 10 Mg at 3.18–3.48 Å
   Cd (0.000, 0.500, 0.155): 8 Mg at 3.12–3.15 Å, 2 Y at 3.18 Å

b) Amm2, 188.9 Å³ per formula unit, relative energy 1 meV/atom; a = 5.057 Å, b = 6.402 Å, c = 11.668 Å
   Y (0.000, 0.500, 0.319): 2 Cd at 3.14 Å, 10 Mg at 3.21–3.38 Å
   Mg (0.000, 0.248, 0.075): 8 Mg at 3.07–3.48 Å, 2 Cd at 3.16 Å, 2 Y at 3.27–3.38 Å
   Mg (0.000, 0.000, 0.340): 10 Mg at 3.13–3.48 Å, 2 Y at 3.21 Å
   Mg (0.500, 0.749, 0.425): 8 Mg at 3.07–3.39 Å, 2 Cd at 3.18–3.48 Å, 2 Y at 3.24 Å
   Mg (0.500, 0.000, 0.182): 10 Mg at 3.13–3.39 Å, 2 Cd at 3.21 Å
   Cd (0.500, 0.500, 0.160): 2 Y at 3.14 Å, 10 Mg at 3.16–3.48 Å

# Mg6YCrO8 polymorphs

1) P4/mmm, 166.2 Å³ per formula unit, energy above the lowest 0 meV/atom
   Y: 6 O at 2.17–2.32 Å
   Mg: 6 O at 2.02–2.36 Å
   Cr: 6 O at 2.17–2.42 Å
   O: 2 to 6 Mg at 2.02–2.36 Å, 0 to 2 Y at 2.17–2.32 Å, 0 to 2 Cr at 2.17–2.42 Å
2) P4/mmm, 170.2 Å³ per formula unit, energy above the lowest 62 meV/atom
   Y: 6 O at 2.17–2.20 Å
   Mg: 6 O at 2.08–2.43 Å
   Cr: 6 O at 2.17–2.31 Å
   O: 4 to 6 Mg at 2.08–2.43 Å, 0 to 2 Y at 2.17–2.20 Å, 0 to 2 Cr at 2.17–2.31 Å

# Mg6YHf polymorphs

1) Amm2, 185.1 Å³ per formula unit, energy above the lowest 11 meV/atom
   Y: 12 Mg at 3.11–3.58 Å, 2 Hf at 3.64 Å
   Hf: 12 Mg at 3.15–3.56 Å, 2 Y at 3.64 Å
   Mg: 7 Mg at 3.01–3.35 Å, 2 Y at 3.11–3.26 Å, 2 Hf at 3.18 Å
   Mg: 8 Mg at 3.02–3.35 Å, 2 Hf at 3.23 Å, 2 Y at 3.58 Å
   Mg: 7 Mg at 3.03–3.32 Å, 2 Hf at 3.15–3.22 Å, 2 Y at 3.19 Å
   Mg: 8 Mg at 3.01–3.23 Å, 2 Y at 3.33 Å, 2 Hf at 3.56 Å

2) Cmmm, 184.8 Å³ per formula unit, energy above the lowest 0 meV/atom
   Y: 12 Mg at 3.13–3.43 Å, 2 Hf at 4.02 Å
   Hf: 12 Mg at 3.08–3.35 Å, 2 Y at 4.02 Å
   Mg: 8 Mg at 3.13–3.39 Å, 2 Hf at 3.13 Å, 2 Y at 3.13 Å
   Mg: 8 Mg at 3.03–3.39 Å, 2 Hf at 3.08 Å, 2 Y at 3.18 Å
   Mg: 8 Mg at 3.03–3.23 Å, 2 Hf at 3.35 Å, 2 Y at 3.43 Å

# Mg6YHfO8 polymorphs (±10 kJ/mol)

a) P4/mmm, 168.8 Å³ per formula unit, relative energy 0.0 kJ/mol
   Y: 6 O at 2.19–2.36 Å
   Hf: 6 O at 2.19–2.35 Å
   Mg: 6 O at 2.05–2.35 Å
   O: 2 to 6 Mg at 2.05–2.35 Å, 0 to 2 Y at 2.19–2.36 Å, 0 to 2 Hf at 2.19–2.35 Å

b) P4/mmm, 174.4 Å³ per formula unit, relative energy 181.7 kJ/mol
   Y: 6 O at 2.21 Å
   Hf: 6 O at 2.21–2.25 Å
   Mg: 6 O at 2.15–2.31 Å
   O: 4 to 6 Mg at 2.15–2.31 Å, 0 to 2 Y at 2.21 Å, 0 to 2 Hf at 2.21–2.25 Å

# Mg6YMnO8 polymorphs (±2 kcal/mol)

a) P4/mmm, 165.3 Å³ per formula unit, energy above the lowest 0.0 kcal/mol; a = 4.355 Å, c = 8.713 Å
   Y: 6 O at 2.18–2.29 Å
   Mg: 6 O at 2.05–2.30 Å
   Mn: 6 O at 2.18–2.31 Å
   O: 2 to 6 Mg at 2.05–2.30 Å, 0 to 2 Mn at 2.18–2.31 Å, 0 to 2 Y at 2.18–2.29 Å

b) P4/mmm, 169.8 Å³ per formula unit, energy above the lowest 19.6 kcal/mol; a = 4.394 Å, c = 8.793 Å
   Y: 6 O at 2.20–2.23 Å
   Mg: 6 O at 2.07–2.33 Å
   Mn: 6 O at 2.17–2.20 Å
   O: 0 to 2 Mn at 2.17–2.20 Å, 4 to 6 Mg at 2.07–2.33 Å, 0 to 2 Y at 2.20–2.23 Å